Crystal structures (computed, ±0.7 kcal/mol per atom)

### ReN2O4F8
Space group Pbca (No. 61), 120 atoms in the conventional cell
Cell: a = 9.833 Å, b = 11.794 Å, c = 12.328 Å
Re ×8 at 0.7557 0.1180 0.3577; neighbours 8 F at 1.90–1.95 Å
N ×8 at 0.8070 0.6197 0.0581; neighbours 2 O at 1.11 Å
N ×8 at 0.5112 0.1307 0.7360; neighbours 2 O at 1.11 Å
O ×8 at 0.6944 0.6277 0.0541; neighbours 1 N at 1.11 Å
O ×8 at 0.9198 0.6122 0.0626; neighbours 1 N at 1.11 Å
O ×8 at 0.5710 0.1002 0.6650; neighbours 1 N at 1.11 Å
O ×8 at 0.4513 0.1612 0.8069; neighbours 1 N at 1.11 Å
F ×8 at 0.6340 0.2231 0.4269; neighbours 1 Re at 1.92 Å
F ×8 at 0.6140 0.0280 0.4178; neighbours 1 Re at 1.90 Å
F ×8 at 0.6964 0.2224 0.2450; neighbours 1 Re at 1.95 Å
F ×8 at 0.6861 0.0255 0.2398; neighbours 1 Re at 1.94 Å
F ×8 at 0.8447 0.9721 0.3771; neighbours 1 Re at 1.95 Å
F ×8 at 0.9029 0.1130 0.2560; neighbours 1 Re at 1.92 Å
F ×8 at 0.8071 0.1077 0.5083; neighbours 1 Re at 1.93 Å
F ×8 at 0.8678 0.2493 0.3858; neighbours 1 Re at 1.93 Å
Volume 178.7 Å³ per formula unit, formation energy -430 kcal/mol

### NS2O4F2
Space group P2_1 (No. 4), 18 atoms in the conventional cell
Cell: a = 4.837 Å, b = 8.250 Å, c = 6.983 Å, β = 99.28 °
S ×2 at 0.0878 0.9907 0.6261; neighbours 2 O at 1.41 Å, 1 F at 1.54 Å, 1 N at 1.64 Å
S ×2 at 0.2981 0.2258 0.9176; neighbours 2 O at 1.41 Å, 1 F at 1.53 Å, 1 N at 1.65 Å
N ×2 at 0.1448 0.0517 0.8533; neighbours 2 S at 1.64 Å
O ×2 at 0.7966 0.0036 0.5672; neighbours 1 S at 1.41 Å
O ×2 at 0.2404 0.8465 0.6192; neighbours 1 S at 1.41 Å
O ×2 at 0.5884 0.2037 0.9231; neighbours 1 S at 1.41 Å
O ×2 at 0.1462 0.3565 0.8236; neighbours 1 S at 1.41 Å
F ×2 at 0.2286 0.1212 0.5175; neighbours 1 S at 1.54 Å
F ×2 at 0.2428 0.2233 0.1272; neighbours 1 S at 1.53 Å
Volume 137.5 Å³ per formula unit, formation energy -202 kcal/mol

### NSO3F
Space group P2_1/c (No. 14), 24 atoms in the conventional cell
Cell: a = 6.002 Å, b = 7.682 Å, c = 8.486 Å, β = 106.19 °
S ×4 at 0.1691 0.2094 0.9850; neighbours 3 O at 1.40–1.61 Å, 1 F at 1.54 Å
N ×4 at 0.4101 0.7798 0.3945; neighbours 1 O at 1.35 Å
O ×4 at 0.1986 0.0963 0.1196; neighbours 1 S at 1.41 Å
O ×4 at 0.9704 0.3084 0.9160; neighbours 1 S at 1.40 Å
O ×4 at 0.6176 0.6550 0.9796; neighbours 1 N at 1.35 Å, 1 S at 1.61 Å
F ×4 at 0.2284 0.3952 0.3477; neighbours 1 S at 1.54 Å
Volume 93.9 Å³ per formula unit, formation energy -71 kcal/mol